Lowest-energy products of mixtures of solids, 0 K (computed)

2 PdBr2 + Zr → 2 Pd + ZrBr4   -4.90 ± 0.14 eV
Er2S3 + PdS: no products of lower energy found
2 CeCl3 + 3 Ba → 2 Ce + 3 BaCl2   -4.95 ± 0.2 eV
RbI + Tb: no products of lower energy found
SnO2 + Ti → Sn + TiO2   -3.84 ± 0.08 eV
Na2Se + K2Se → 2 KNaSe   -0.21 ± 0.18 eV
ZrTe2 + BaTe: no products of lower energy found
15 Cs2O + 15 As2O3 → 4 As + 4 Cs3As5O9 + 6 Cs3AsO4   -50.22 ± 0.8 eV

* * *

PdBr2 + Cd ⟶ Pd + CdBr2   -193 ± 8 kJ/mol
CrI3 + GeI4: no products of lower energy found
5 SnBr2 + 2 PBr5 ⟶ 2 P + 5 SnBr4   -264 ± 50 kJ/mol